# Polymorphs of MnCuIn (calculated, machine-learned potential, ±1.9 kJ/mol)

a) Pm, 50.8 Å³ per formula unit, energy above the lowest 6.4 kJ/mol
   Mn: 5 to 7 Cu at 2.57–3.34 Å, 4 to 5 In at 2.77–3.23 Å, 3 to 4 Mn at 3.01–3.15 Å
   In: 2 to 6 Cu at 2.59–2.86 Å, 4 to 6 Mn at 2.77–3.23 Å, 0 to 6 In at 2.91–3.21 Å
   Cu: 2 to 4 Cu at 2.55–2.65 Å, 2 to 4 In at 2.59–2.86 Å, 6 Mn at 2.57–3.34 Å

b) Amm2, 48.8 Å³ per formula unit, energy above the lowest 0.0 kJ/mol
   Mn: 2 to 6 Cu at 2.55–2.71 Å, 6 In at 2.92–3.13 Å, 0 to 4 Mn at 2.60–2.70 Å
   In: 5 to 7 Mn at 2.92–3.13 Å, 4 In at 3.02–3.22 Å, 5 to 7 Cu at 2.86–3.25 Å
   Cu: 2 to 4 Cu at 2.49–2.65 Å, 2 to 4 Mn at 2.55–2.71 Å, 6 In at 2.86–3.25 Å

---

# Polymorphs of MnF3 (±3 kJ/mol)

1) P4_2/mnm, 49.5 Å³ per formula unit, relative energy 16.9 kJ/mol; a = 4.866 Å, c = 8.366 Å
   Mn (0.000, 0.000, 0.824): 6 F at 1.82–2.10 Å
   F (0.826, 0.826, 0.000): 2 Mn at 1.90 Å
   F (0.696, 0.304, 0.823): 2 Mn at 1.82–2.10 Å
2) Pnma, 50.5 Å³ per formula unit, relative energy 1.4 kJ/mol; a = 5.275 Å, b = 7.292 Å, c = 5.250 Å
   Mn (0.000, 0.000, 0.500): 6 F at 1.81–2.07 Å
   F (0.968, 0.250, 0.598): 2 Mn at 1.90 Å
   F (0.215, 0.552, 0.821): 2 Mn at 1.81–2.07 Å
3) C2/m, 55.2 Å³ per formula unit, relative energy 42.6 kJ/mol; a = 5.467 Å, b = 8.654 Å, c = 4.664 Å, β = 90.6 °
   Mn (0.000, 0.330, 0.000): 6 F at 1.82–2.13 Å
   F (0.161, 0.187, 0.217): 2 Mn at 1.82–2.13 Å
   F (0.119, 0.500, 0.218): 2 Mn at 1.90 Å
4) C2/c, 49.0 Å³ per formula unit, relative energy 0.0 kJ/mol; a = 8.489 Å, b = 5.171 Å, c = 5.269 Å, β = 122.0 °
   Mn (0.750, 0.750, 0.500): 6 F at 1.81–2.07 Å
   F (0.000, 0.639, 0.750): 2 Mn at 1.90 Å
   F (0.689, 0.577, 0.736): 2 Mn at 1.81–2.07 Å
5) Pnma, 50.6 Å³ per formula unit, relative energy 1.7 kJ/mol; a = 5.474 Å, b = 7.298 Å, c = 5.070 Å
   Mn (0.000, 0.500, 0.500): 6 F at 1.81–2.07 Å
   F (0.010, 0.750, 0.605): 2 Mn at 1.90 Å
   F (0.314, 0.449, 0.713): 2 Mn at 1.81–2.07 Å
6) P2_1/c, 49.1 Å³ per formula unit, relative energy 18.4 kJ/mol; a = 4.670 Å, b = 4.735 Å, c = 9.784 Å, β = 114.8 °
   Mn (0.677, 0.996, 0.673): 6 F at 1.82–2.13 Å
   F (0.713, 0.172, 0.516): 2 Mn at 1.82–2.13 Å
   F (0.940, 0.713, 0.671): 2 Mn at 1.82–2.07 Å
   F (0.415, 0.296, 0.685): 2 Mn at 1.87–1.91 Å
7) P321, 45.9 Å³ per formula unit, relative energy 7.7 kJ/mol; a = 8.337 Å, c = 4.573 Å
   Mn (0.667, 0.667, 0.500): 6 F at 1.80–2.01 Å
   Mn (0.000, 0.665, 0.000): 6 F at 1.85–2.09 Å
   F (0.114, 0.876, 0.764): 2 Mn at 1.87–1.99 Å
   F (0.231, 0.796, 0.274): 2 Mn at 1.80–2.09 Å
   F (0.459, 0.902, 0.761): 2 Mn at 1.85–2.01 Å
8) P4/mbm, 57.0 Å³ per formula unit, relative energy 16.9 kJ/mol; a = 12.239 Å, c = 3.802 Å
   Mn (0.500, 0.000, 0.500): 6 F at 1.83–1.90 Å
   Mn (0.208, 0.081, 0.500): 6 F at 1.83–2.03 Å
   F (0.500, 0.000, 0.000): 2 Mn at 1.90 Å
   F (0.650, 0.999, 0.500): 2 Mn at 1.83–2.00 Å
   F (0.854, 0.054, 0.500): 2 Mn at 1.83–2.03 Å
   F (0.208, 0.086, 0.000): 2 Mn at 1.90 Å
   F (0.281, 0.219, 0.500): 2 Mn at 1.91 Å

---

# Polymorphs of MnF4 (±0.8 kcal/mol)

1) Cmce, 56.8 Å³ per formula unit, relative energy 8.2 kcal/mol
   Mn: 6 F at 1.73–1.86 Å
   F: 1 to 2 Mn at 1.73–1.86 Å

2) R-3c, 56.1 Å³ per formula unit, relative energy 9.2 kcal/mol
   Mn: 6 F at 1.72–1.87 Å
   F: 1 to 2 Mn at 1.72–1.87 Å

3) Fdd2, 55.9 Å³ per formula unit, relative energy 0.0 kcal/mol
   Mn: 6 F at 1.70–1.94 Å
   F: 1 to 2 Mn at 1.70–1.94 Å

4) I4_1/a, 58.5 Å³ per formula unit, relative energy 0.0 kcal/mol
   Mn: 6 F at 1.70–1.93 Å
   F: 1 to 2 Mn at 1.70–1.93 Å

5) Pbam, 58.9 Å³ per formula unit, relative energy 12.4 kcal/mol
   Mn: 6 F at 1.73–1.87 Å
   F: 1 to 2 Mn at 1.73–1.87 Å

6) P-1, 58.9 Å³ per formula unit, relative energy 15.1 kcal/mol
   Mn: 6 F at 1.72–2.04 Å
   F: 1 to 2 Mn at 1.72–2.04 Å

---

# Polymorphs of MnFe2Ga (±0.6 kcal/mol)

1) P4/mmm, 50.1 Å³ per formula unit, relative energy 0.0 kcal/mol; a = 3.605 Å, c = 3.853 Å
   Mn (0.000, 0.000, 0.000): 4 Ga at 2.55 Å, 8 Fe at 2.64 Å, 4 Mn at 3.60 Å
   Ga (0.500, 0.500, 0.000): 4 Mn at 2.55 Å, 8 Fe at 2.64 Å
   Fe (0.000, 0.500, 0.500): 4 Fe at 2.55 Å, 4 Ga at 2.64 Å, 4 Mn at 2.64 Å
2) I4/mmm, 50.8 Å³ per formula unit, relative energy 5.2 kcal/mol; a = 3.638 Å, c = 7.677 Å
   Mn (0.500, 0.500, 0.000): 4 Ga at 2.57 Å, 8 Fe at 2.64 Å, 4 Mn at 3.64 Å
   Ga (0.000, 0.000, 0.000): 4 Mn at 2.57 Å, 8 Fe at 2.64 Å
   Fe (0.500, 0.000, 0.750): 4 Fe at 2.57 Å, 4 Ga at 2.64 Å, 4 Mn at 2.64 Å
3) Fm-3m, 47.0 Å³ per formula unit, relative energy 4.4 kcal/mol; a = 5.730 Å
   Mn (0.000, 0.000, 0.500): 8 Fe at 2.48 Å, 6 Ga at 2.86 Å
   Ga (0.000, 0.000, 0.000): 8 Fe at 2.48 Å, 6 Mn at 2.86 Å
   Fe (0.250, 0.250, 0.250): 4 Ga at 2.48 Å, 4 Mn at 2.48 Å, 6 Fe at 2.86 Å

---

# Polymorphs of MnFe2P2O16 (±7 meV/atom)

A) P-1, 293.6 Å³ per formula unit, energy above the lowest 2 meV/atom; a = 7.404 Å, b = 9.030 Å, c = 9.764 Å, α = 68.0 °, β = 76.1 °, γ = 82.9 °
   Mn: 4 O at 1.57–1.78 Å
   Fe: 5 to 6 O at 1.89–2.13 Å
   P: 4 O at 1.51–1.58 Å
   O: 0 to 1 P at 1.51–1.58 Å, 0 to 1 Mn at 1.57–1.78 Å, 0 to 3 Fe at 1.89–2.13 Å, 0 to 1 O at 1.21–1.51 Å

B) P-1, 289.1 Å³ per formula unit, energy above the lowest 0 meV/atom; a = 7.672 Å, b = 8.340 Å, c = 9.856 Å, α = 91.8 °, β = 109.6 °, γ = 101.8 °
   Mn: 4 O at 1.57–1.78 Å
   Fe: 5 to 6 O at 1.88–2.24 Å
   P: 4 O at 1.51–1.58 Å
   O: 0 to 1 P at 1.51–1.58 Å, 0 to 1 Mn at 1.57–1.78 Å, 0 to 3 Fe at 1.88–2.24 Å, 0 to 1 O at 1.20–1.51 Å

---

# Polymorphs of MnFe2P2O18 (±4 kcal/mol)

a) P1, 310.2 Å³ per formula unit, energy above the lowest 39.6 kcal/mol; a = 5.265 Å, b = 6.813 Å, c = 9.391 Å, α = 94.6 °, β = 100.3 °, γ = 108.9 °
   Mn: 6 O at 1.83–1.95 Å
   Fe: 6 O at 1.70–2.32 Å
   P: 4 O at 1.50–1.57 Å
   O: 0 to 1 P at 1.50–1.57 Å, 0 to 1 Mn at 1.83–1.95 Å, 0 to 2 Fe at 1.70–2.32 Å, 0 to 1 O at 1.20–1.29 Å
b) P1, 304.6 Å³ per formula unit, energy above the lowest 12.9 kcal/mol; a = 5.219 Å, b = 6.846 Å, c = 9.308 Å, α = 72.4 °, β = 88.4 °, γ = 74.3 °
   Mn: 4 O at 1.57–1.77 Å
   Fe: 6 O at 1.69–2.39 Å
   P: 4 O at 1.49–1.59 Å
   O: 0 to 1 P at 1.49–1.59 Å, 0 to 2 Fe at 1.69–2.39 Å, 0 to 1 Mn at 1.57–1.77 Å, 0 to 1 O at 1.20 Å
c) P1, 330.2 Å³ per formula unit, energy above the lowest 0.0 kcal/mol; a = 5.142 Å, b = 7.523 Å, c = 9.205 Å, α = 71.2 °, β = 88.0 °, γ = 78.6 °
   Mn: 4 O at 1.57–1.78 Å
   Fe: 4 to 5 O at 1.60–1.95 Å
   P: 4 O at 1.50–1.58 Å
   O: 0 to 1 P at 1.50–1.58 Å, 0 to 1 Mn at 1.57–1.78 Å, 0 to 2 Fe at 1.60–1.95 Å, 0 to 1 O at 1.20 Å
d) P1, 296.7 Å³ per formula unit, energy above the lowest 88.1 kcal/mol; a = 6.844 Å, b = 9.325 Å, c = 9.968 Å, α = 77.5 °, β = 72.9 °, γ = 87.2 °
   Mn: 5 O at 1.59–2.00 Å
   Fe: 5 to 6 O at 1.61–2.48 Å
   P: 4 O at 1.51–1.57 Å
   O: 0 to 1 P at 1.51–1.57 Å, 0 to 2 Fe at 1.61–2.48 Å, 0 to 1 Mn at 1.59–2.00 Å, 0 to 1 O at 1.20 Å
e) Pc, 301.2 Å³ per formula unit, energy above the lowest 91.5 kcal/mol; a = 8.780 Å, b = 6.930 Å, c = 9.956 Å, β = 96.0 °
   Mn: 4 O at 1.56–1.77 Å
   Fe: 6 O at 1.69–1.98 Å
   P: 4 O at 1.50–1.59 Å
   O: 0 to 1 P at 1.50–1.59 Å, 0 to 2 Fe at 1.69–1.98 Å, 0 to 1 Mn at 1.56–1.77 Å, 0 to 1 O at 1.21 Å